## Crystal structures (calculated, ±0.03 eV per atom)

LiFeF5
Space group I4_1/a (No. 88), 112 atoms in the conventional cell, origin choice 2
Cell: a = 13.689 Å, c = 6.503 Å
Li ×16 at 0.4255 0.3503 0.7339; neighbours 5 F at 1.96–2.12 Å
Fe ×16 at 0.3048 0.6566 0.4771; neighbours 6 F at 1.73–2.08 Å
F ×16 at 0.2158 0.6213 0.2983; neighbours 1 Fe at 1.75 Å, 1 Li at 2.02 Å
F ×16 at 0.2141 0.6028 0.7084; neighbours 2 Fe at 1.78–2.08 Å
F ×16 at 0.4837 0.9939 0.2624; neighbours 1 Fe at 1.73 Å, 1 Li at 2.12 Å
F ×16 at 0.6171 0.8198 0.6840; neighbours 1 Fe at 1.75 Å, 1 Li at 1.96 Å
F ×16 at 0.4571 0.8514 0.9698; neighbours 1 Fe at 1.94 Å, 2 Li at 1.97–2.00 Å
Volume 76.2 Å³ per formula unit, formation energy −16.22 eV per formula unit

Li3FeF6
Space group P2_1/c (No. 14), 20 atoms in the conventional cell
Cell: a = 4.998 Å, b = 5.074 Å, c = 9.090 Å, β = 123.05 °
Li ×4 at 0.2325 0.5327 0.2319; neighbours 4 F at 1.93–2.02 Å
Li ×2 at 0.0000 0.0000 0.0000; neighbours 6 F at 1.89–2.23 Å
Fe ×2 at 0.5000 0.0000 0.5000; neighbours 6 F at 1.92–1.94 Å
F ×4 at 0.5939 0.0973 0.7298; neighbours 3 Li at 1.93–2.23 Å, 1 Fe at 1.94 Å
F ×4 at 0.2449 0.3132 0.4087; neighbours 1 Fe at 1.92 Å, 2 Li at 1.93–2.05 Å
F ×4 at 0.8811 0.3218 0.0539; neighbours 2 Li at 1.89–1.94 Å, 1 Fe at 1.92 Å
Volume 96.6 Å³ per formula unit, formation energy −29.49 eV per formula unit

LiFeF3
Space group I4_1/a (No. 88), 160 atoms in the conventional cell, origin choice 2
Cell: a = 12.138 Å, c = 11.610 Å
Li ×16 at 0.2555 0.8702 0.0154; neighbours 4 F at 1.78–1.95 Å
Li ×8 at 0.7500 0.2500 0.2500; neighbours 6 F at 1.99–2.06 Å
Li ×4 at 0.5000 0.7500 0.1250; neighbours 4 F at 1.80 Å
Li ×4 at 0.5000 0.7500 0.6250; neighbours 4 F at 1.89 Å
Fe ×8 at 0.0000 0.7500 0.1279; neighbours 6 F at 2.09–2.15 Å
Fe ×8 at 0.5000 0.5000 0.0000; neighbours 6 F at 2.02–2.09 Å
Fe ×16 at 0.6404 0.4825 0.2746; neighbours 6 F at 1.93–2.28 Å
F ×16 at 0.1623 0.9728 0.9593; neighbours 2 Li at 1.80–2.05 Å, 2 Fe at 2.02–2.16 Å
F ×16 at 0.2684 0.1025 0.8322; neighbours 1 Li at 1.95 Å, 3 Fe at 2.04–2.28 Å
F ×16 at 0.4080 0.6885 0.7398; neighbours 2 Li at 1.89–2.06 Å, 2 Fe at 2.09–2.16 Å
F ×16 at 0.4366 0.6588 0.0217; neighbours 1 Li at 1.80 Å, 2 Fe at 2.09–2.15 Å
F ×16 at 0.9943 0.5181 0.1701; neighbours 2 Li at 1.78–1.99 Å, 1 Fe at 1.93 Å
F ×16 at 0.4305 0.9083 0.8744; neighbours 1 Li at 1.84 Å, 2 Fe at 2.02–2.10 Å
Volume 53.5 Å³ per formula unit, formation energy −13.39 eV per formula unit

LiFeF4
Space group P2_1/c (No. 14), 24 atoms in the conventional cell
Cell: a = 5.653 Å, b = 6.557 Å, c = 10.505 Å, β = 101.36 °
Li ×4 at 0.8434 0.4790 0.8856; neighbours 4 F at 1.81–1.91 Å
Fe ×4 at 0.6541 0.6684 0.5808; neighbours 5 F at 1.81–1.99 Å
F ×4 at 0.5514 0.3667 0.8885; neighbours 1 Li at 1.81 Å, 1 Fe at 1.81 Å
F ×4 at 0.5857 0.9486 0.9100; neighbours 2 Fe at 1.92–1.99 Å
F ×4 at 0.8564 0.5717 0.7245; neighbours 1 Li at 1.81 Å, 1 Fe at 1.82 Å
F ×4 at 0.8870 0.8348 0.5275; neighbours 2 Li at 1.87–1.91 Å, 1 Fe at 1.88 Å
Volume 95.5 Å³ per formula unit, formation energy −16.10 eV per formula unit

LiFeF4
Space group P2_12_12_1 (No. 19), 24 atoms in the conventional cell
Cell: a = 5.195 Å, b = 5.478 Å, c = 9.160 Å
Li ×4 at 0.5905 0.3389 0.8820; neighbours 6 F at 1.88–2.25 Å
Fe ×4 at 0.3672 0.3703 0.3774; neighbours 6 F at 1.87–1.97 Å
F ×4 at 0.9467 0.4070 0.7481; neighbours 2 Fe at 1.95 Å, 1 Li at 2.25 Å
F ×4 at 0.1939 0.1494 0.5163; neighbours 2 Fe at 1.96 Å, 1 Li at 2.24 Å
F ×4 at 0.2628 0.3642 0.9842; neighbours 1 Fe at 1.88 Å, 2 Li at 1.88–1.95 Å
F ×4 at 0.4338 0.6022 0.7668; neighbours 1 Fe at 1.87 Å, 2 Li at 1.89–1.96 Å
Volume 65.2 Å³ per formula unit, formation energy −16.69 eV per formula unit

LiFeF4
Space group Cmcm (No. 63), 24 atoms in the conventional cell
Cell: a = 5.584 Å, b = 8.652 Å, c = 6.000 Å
Li ×4 at 0.5000 0.0000 0.0000; neighbours 6 F at 1.95–2.04 Å
Fe ×4 at 0.0000 0.1514 0.7500; neighbours 4 F at 1.80–1.83 Å
F ×8 at 0.7475 0.0159 0.7500; neighbours 1 Fe at 1.83 Å, 2 Li at 2.04 Å
F ×8 at 0.0000 0.2749 0.5094; neighbours 1 Fe at 1.80 Å, 1 Li at 1.95 Å
Volume 72.5 Å³ per formula unit, formation energy −16.00 eV per formula unit

---

## Crystal structures (±0.03 eV/atom)

Li2FeF4
Space group I4/mmm (No. 139), 14 atoms in the conventional cell
Cell: a = 4.015 Å, c = 8.833 Å
Li ×4 at 0.0000 0.5000 0.2500; neighbours 6 F at 2.01–2.21 Å
Fe ×2 at 0.0000 0.0000 0.0000; neighbours 6 F at 2.01–2.07 Å
F ×4 at 0.5000 0.5000 0.2652; neighbours 4 Li at 2.01 Å, 1 Fe at 2.07 Å
F ×4 at 0.0000 0.5000 0.0000; neighbours 2 Fe at 2.01 Å, 2 Li at 2.21 Å
Volume 71.2 Å³ per formula unit, formation energy -2.823 eV/atom

LiFeF4
Space group I4_1md (No. 109), 24 atoms in the conventional cell
Cell: a = 6.490 Å, c = 5.994 Å
Li ×4 at 0.0000 0.0000 0.4077; neighbours 6 F at 1.94–2.07 Å
Fe ×4 at 0.0000 0.5000 0.1799; neighbours 6 F at 1.86–1.97 Å
F ×8 at 0.5000 0.2007 0.9018; neighbours 1 Fe at 1.86 Å, 2 Li at 1.94–2.01 Å
F ×8 at 0.3031 0.5000 0.1793; neighbours 2 Fe at 1.97 Å, 1 Li at 2.07 Å
Volume 63.1 Å³ per formula unit, formation energy -2.796 eV/atom